Polymorphs of CsSmMo2O8 (calculated, ±7 meV/atom)

a) Pccm, 193.4 Å³ per formula unit, relative energy 0 meV/atom; a = 5.078 Å, b = 9.425 Å, c = 8.081 Å
   Cs (0.000, 0.000, 0.750): 12 O at 3.07–3.97 Å
   Sm (0.000, 0.500, 0.750): 8 O at 2.34–2.48 Å
   Mo (0.522, 0.698, 0.000): 5 O at 1.71–2.72 Å
   O (0.256, 0.565, 0.000): 2 Mo at 1.85–2.72 Å, 2 Sm at 2.48 Å
   O (0.264, 0.693, 0.674): 1 Mo at 1.78 Å, 1 Sm at 2.34 Å, 1 Cs at 3.24 Å
   O (0.378, 0.863, 0.000): 1 Mo at 1.71 Å, 4 Cs at 3.07–3.97 Å
b) C2/c, 166.5 Å³ per formula unit, relative energy 13 meV/atom; a = 10.713 Å, b = 10.582 Å, c = 7.732 Å, β = 130.6 °
   Cs (0.000, 0.193, 0.250): 14 O at 2.89–3.95 Å
   Sm (0.000, 0.769, 0.250): 8 O at 2.32–2.65 Å
   Mo (0.808, 0.502, 0.267): 6 O at 1.74–2.42 Å
   O (0.816, 0.429, 0.072): 2 Mo at 1.74–2.42 Å, 2 Cs at 2.89–2.91 Å
   O (0.266, 0.658, 0.366): 1 Mo at 1.83 Å, 2 Sm at 2.46–2.65 Å, 2 Cs at 3.18–3.95 Å
   O (0.026, 0.606, 0.473): 2 Mo at 1.96–2.09 Å, 1 Sm at 2.32 Å, 1 Cs at 3.16 Å
   O (0.634, 0.428, 0.201): 1 Mo at 1.77 Å, 1 Sm at 2.39 Å, 2 Cs at 3.06–3.29 Å

* * *

Polymorphs of Cu2Sm2O5 (±1.4 kcal/mol)

1) Pbam, 103.4 Å³ per formula unit, energy above the lowest 9.8 kcal/mol
   Sm: 9 O at 2.40–2.77 Å
   Cu: 5 O at 1.88–2.36 Å
   O: 2 Cu at 1.88–2.36 Å, 3 to 4 Sm at 2.40–2.77 Å
2) Pna2_1, 123.5 Å³ per formula unit, energy above the lowest 0.0 kcal/mol
   Sm: 6 O at 2.26–2.36 Å
   Cu: 4 O at 1.93–2.00 Å
   O: 1 to 2 Cu at 1.93–2.00 Å, 2 to 3 Sm at 2.26–2.36 Å
3) Cc, 113.8 Å³ per formula unit, energy above the lowest 20.9 kcal/mol
   Sm: 9 O at 2.27–3.27 Å
   Cu: 3 to 6 O at 1.85–2.29 Å
   O: 1 to 2 Cu at 1.85–2.29 Å, 2 to 4 Sm at 2.27–3.27 Å

* * *

Crystal structures (±5 kJ/mol per atom)

Sm4Cu5P7
Space group Cm (No. 8), 32 atoms in the conventional cell
Cell: a = 7.643 Å, b = 7.565 Å, c = 10.275 Å, β = 109.08 °
Sm ×4 at 0.6382 0.7579 0.2364; neighbours 7 P at 2.87–3.03 Å, 6 Cu at 3.03–4.10 Å, 4 Sm at 3.66–3.90 Å
Sm ×2 at 0.1236 0.0000 0.7628; neighbours 7 P at 2.89–2.94 Å, 5 Cu at 3.17–3.37 Å, 4 Sm at 3.75–3.89 Å
Sm ×2 at 0.6137 0.0000 0.7613; neighbours 7 P at 2.88–3.14 Å, 5 Cu at 2.91–3.22 Å, 4 Sm at 3.75–3.89 Å
Cu ×2 at 0.2538 0.0000 0.4996; neighbours 4 P at 2.40 Å, 4 Cu at 2.69 Å, 4 Sm at 3.16–3.21 Å
Cu ×2 at 0.7528 0.0000 0.4978; neighbours 4 P at 2.40–2.46 Å, 4 Cu at 2.69 Å, 4 Sm at 3.13–3.23 Å
Cu ×4 at 0.5034 0.7498 0.4988; neighbours 4 P at 2.40–2.42 Å, 4 Cu at 2.69 Å, 4 Sm at 3.18 Å
Cu ×2 at 0.9287 0.0000 0.0139; neighbours 2 P at 2.31 Å, 6 Sm at 2.91–4.10 Å
P ×4 at 0.3211 0.2526 0.6519; neighbours 4 Cu at 2.40–2.42 Å, 4 Sm at 2.88–2.91 Å
P ×2 at 0.9408 0.0000 0.3444; neighbours 4 Cu at 2.40–2.46 Å, 4 Sm at 2.87–2.90 Å
P ×2 at 0.4332 0.0000 0.3461; neighbours 4 Cu at 2.40–2.43 Å, 4 Sm at 2.87–2.92 Å
P ×2 at 0.4628 0.0000 0.9943; neighbours 2 P at 2.24 Å, 4 Sm at 2.89–3.03 Å
P ×4 at 0.2825 0.7696 0.0028; neighbours 1 P at 2.24 Å, 1 Cu at 2.31 Å, 4 Sm at 2.94–3.14 Å
Volume 280.7 Å³ per formula unit, formation energy -1454 kJ/mol

AgMo6Cl13
Space group P-1 (No. 2), 40 atoms in the conventional cell
Cell: a = 8.728 Å, b = 8.919 Å, c = 13.663 Å, α = 95.50 °, β = 102.29 °, γ = 114.54 °
Ag ×2 at 0.0303 0.2636 0.7718; neighbours 4 Cl at 2.53–2.66 Å
Mo ×2 at 0.3055 0.3783 0.5412; neighbours 5 Cl at 2.43–2.47 Å, 4 Mo at 2.59 Å
Mo ×2 at 0.3627 0.5462 0.3969; neighbours 5 Cl at 2.44–2.47 Å, 4 Mo at 2.60 Å
Mo ×2 at 0.7092 0.0041 0.0649; neighbours 5 Cl at 2.42–2.47 Å, 4 Mo at 2.59 Å
Mo ×2 at 0.6048 0.2311 0.0250; neighbours 5 Cl at 2.42–2.47 Å, 4 Mo at 2.59–2.61 Å
Mo ×2 at 0.4585 0.3081 0.4131; neighbours 5 Cl at 2.46–2.53 Å, 4 Mo at 2.59–2.61 Å
Mo ×2 at 0.4452 0.0074 0.1227; neighbours 5 Cl at 2.44–2.54 Å, 4 Mo at 2.59–2.61 Å
Cl ×2 at 0.0420 0.2055 0.5891; neighbours 1 Mo at 2.45 Å, 1 Ag at 2.53 Å
Cl ×2 at 0.2261 0.6125 0.5248; neighbours 3 Mo at 2.46 Å
Cl ×2 at 0.7402 0.5363 0.0615; neighbours 1 Mo at 2.42 Å, 1 Ag at 2.59 Å
Cl ×2 at 0.1511 0.7815 0.0303; neighbours 3 Mo at 2.45–2.47 Å
Cl ×2 at 0.4071 0.1590 0.5544; neighbours 3 Mo at 2.46 Å
Cl ×2 at 0.5201 0.4795 0.2826; neighbours 3 Mo at 2.44–2.47 Å
Cl ×2 at 0.3472 0.2168 0.0763; neighbours 3 Mo at 2.43–2.45 Å
Cl ×2 at 0.5458 0.7920 0.1545; neighbours 3 Mo at 2.46 Å
Cl ×2 at 0.3883 0.0362 0.2969; neighbours 2 Mo at 2.53–2.54 Å
Cl ×2 at 0.7472 0.2301 0.2016; neighbours 3 Mo at 2.47 Å
Cl ×2 at 0.9811 0.9984 0.1465; neighbours 1 Mo at 2.42 Å, 1 Ag at 2.66 Å
Cl ×2 at 0.1482 0.2484 0.3623; neighbours 3 Mo at 2.43–2.46 Å
Cl ×2 at 0.1790 0.5880 0.2515; neighbours 1 Mo at 2.44 Å, 1 Ag at 2.65 Å
Volume 462.4 Å³ per formula unit, formation energy -2009 kJ/mol

Be13Tc
Space group P1 (No. 1), 56 atoms in the conventional cell
Cell: a = 7.720 Å, b = 8.780 Å, c = 8.935 Å, α = 95.32 °, β = 113.90 °, γ = 114.41 °
Be ×1 at 0.0860 0.6448 0.3840; neighbours 9 Be at 2.17–2.36 Å
Be ×1 at 0.5972 0.6441 0.0524; neighbours 11 Be at 2.17–2.37 Å, 1 Tc at 2.54 Å
Be ×1 at 0.7222 0.4853 0.2001; neighbours 11 Be at 2.10–2.27 Å
Be ×1 at 0.1051 0.3906 0.3820; neighbours 9 Be at 2.10–2.31 Å
Be ×1 at 0.3191 0.6466 0.0851; neighbours 10 Be at 2.09–2.36 Å
Be ×1 at 0.3057 0.6037 0.3155; neighbours 10 Be at 2.12–2.37 Å
Be ×1 at 0.8387 0.3591 0.6358; neighbours 8 Be at 2.02–2.23 Å, 2 Tc at 2.28–2.40 Å
Be ×1 at 0.7802 0.2938 0.3665; neighbours 8 Be at 2.06–2.32 Å, 1 Tc at 2.69 Å
Be ×1 at 0.3354 0.8626 0.3401; neighbours 9 Be at 2.16–2.39 Å, 1 Tc at 2.46 Å
Be ×1 at 0.1695 0.8099 0.9955; neighbours 8 Be at 2.06–2.32 Å, 1 Tc at 2.58 Å
Be ×1 at 0.3395 0.9245 0.8459; neighbours 9 Be at 2.12–2.38 Å, 1 Tc at 2.33 Å
Be ×1 at 0.8349 0.7476 0.3305; neighbours 9 Be at 2.08–2.36 Å
Be ×1 at 0.7070 0.7123 0.5422; neighbours 8 Be at 2.14–2.36 Å, 1 Tc at 2.65 Å
Be ×1 at 0.7505 0.5010 0.4561; neighbours 9 Be at 2.06–2.28 Å, 1 Tc at 2.78 Å
Be ×1 at 0.7080 0.0752 0.5104; neighbours 8 Be at 2.15–2.36 Å, 2 Tc at 2.26–2.81 Å
Be ×1 at 0.8492 0.0779 0.3226; neighbours 8 Be at 2.11–2.34 Å
Be ×1 at 0.9291 0.4283 0.1330; neighbours 10 Be at 2.13–2.34 Å, 1 Tc at 2.58 Å
Be ×1 at 0.0449 0.2667 0.5850; neighbours 11 Be at 2.00–2.31 Å, 1 Tc at 2.64 Å
Be ×1 at 0.1346 0.4430 0.8405; neighbours 10 Be at 2.02–2.38 Å, 1 Tc at 2.70 Å
Be ×1 at 0.0851 0.8063 0.5850; neighbours 8 Be at 2.12–2.30 Å, 1 Tc at 2.63 Å
Be ×1 at 0.4872 0.0376 0.2218; neighbours 8 Be at 2.08–2.34 Å, 1 Tc at 2.44 Å
Be ×1 at 0.4124 0.6618 0.6011; neighbours 5 Be at 2.26–2.35 Å, 1 Tc at 2.53 Å
Be ×1 at 0.5125 0.5479 0.2500; neighbours 12 Be at 2.10–2.34 Å
Be ×1 at 0.3729 0.6928 0.8474; neighbours 9 Be at 2.05–2.36 Å, 1 Tc at 2.88 Å
Be ×1 at 0.0891 0.5304 0.5983; neighbours 10 Be at 2.08–2.32 Å
Be ×1 at 0.5962 0.8270 0.3166; neighbours 10 Be at 2.09–2.35 Å
Be ×1 at 0.9671 0.0527 0.9715; neighbours 10 Be at 2.12–2.39 Å, 2 Tc at 2.54 Å
Be ×1 at 0.6224 0.4146 0.6960; neighbours 6 Be at 2.05–2.27 Å, 4 Tc at 2.30–2.72 Å
Be ×1 at 0.5904 0.2178 0.0295; neighbours 7 Be at 2.05–2.37 Å, 2 Tc at 2.44–2.61 Å
Be ×1 at 0.4532 0.2802 0.2275; neighbours 9 Be at 2.10–2.31 Å, 1 Tc at 2.33 Å
Be ×1 at 0.6252 0.9248 0.8717; neighbours 8 Be at 2.03–2.35 Å, 2 Tc at 2.43–2.46 Å
Be ×1 at 0.0188 0.9054 0.7688; neighbours 10 Be at 1.98–2.39 Å, 2 Tc at 2.46–2.56 Å
Be ×1 at 0.1383 0.9640 0.4111; neighbours 8 Be at 2.08–2.38 Å, 2 Tc at 2.30–2.63 Å
Be ×1 at 0.9262 0.9747 0.5357; neighbours 10 Be at 2.15–2.35 Å, 1 Tc at 2.42 Å
Be ×1 at 0.3942 0.4682 0.7594; neighbours 9 Be at 2.15–2.38 Å, 2 Tc at 2.47–2.57 Å
Be ×1 at 0.9666 0.6475 0.7300; neighbours 8 Be at 2.10–2.36 Å, 1 Tc at 2.51 Å
Be ×1 at 0.2607 0.2614 0.5185; neighbours 7 Be at 2.00–2.32 Å, 2 Tc at 2.21–2.25 Å
Be ×1 at 0.1434 0.3564 0.0751; neighbours 9 Be at 2.21–2.38 Å, 1 Tc at 2.46 Å
Be ×1 at 0.8488 0.1571 0.1070; neighbours 9 Be at 2.07–2.38 Å, 1 Tc at 2.41 Å
Be ×1 at 0.9514 0.5313 0.9222; neighbours 8 Be at 2.10–2.34 Å, 2 Tc at 2.42–2.59 Å
Be ×1 at 0.0422 0.1661 0.7915; neighbours 8 Be at 2.12–2.35 Å, 2 Tc at 2.41–2.49 Å
Be ×1 at 0.1519 0.1856 0.2639; neighbours 9 Be at 2.00–2.36 Å, 1 Tc at 2.42 Å
Be ×1 at 0.3920 0.3546 0.9902; neighbours 11 Be at 2.14–2.38 Å, 1 Tc at 2.47 Å
Be ×1 at 0.9520 0.7004 0.1412; neighbours 10 Be at 2.19–2.39 Å, 1 Tc at 2.43 Å
Be ×1 at 0.2760 0.0863 0.9863; neighbours 10 Be at 1.98–2.35 Å, 1 Tc at 2.47 Å
Be ×1 at 0.1772 0.9833 0.1731; neighbours 9 Be at 2.00–2.28 Å, 2 Tc at 2.44–3.00 Å
Be ×1 at 0.8624 0.9140 0.1322; neighbours 10 Be at 2.10–2.38 Å, 1 Tc at 2.49 Å
Be ×1 at 0.5535 0.8956 0.0734; neighbours 10 Be at 2.05–2.37 Å
Be ×1 at 0.4297 0.9681 0.6221; neighbours 6 Be at 2.26–2.38 Å, 3 Tc at 2.37–2.43 Å
Be ×1 at 0.7287 0.9287 0.6959; neighbours 8 Be at 2.03–2.32 Å, 2 Tc at 2.47–2.53 Å
Be ×1 at 0.4389 0.4415 0.4373; neighbours 9 Be at 2.04–2.31 Å, 1 Tc at 2.45 Å
Be ×1 at 0.6617 0.4399 0.9392; neighbours 9 Be at 2.05–2.30 Å, 3 Tc at 2.53–2.66 Å
Tc ×1 at 0.3144 0.1490 0.7339; neighbours 15 Be at 2.21–2.72 Å, 2 Tc at 3.01–3.12 Å
Tc ×1 at 0.4724 0.1779 0.4620; neighbours 14 Be at 2.25–2.78 Å, 2 Tc at 3.07–3.12 Å
Tc ×1 at 0.7668 0.2134 0.8349; neighbours 15 Be at 2.37–2.81 Å, 2 Tc at 3.01–3.07 Å
Tc ×1 at 0.7612 0.7186 0.8560; neighbours 17 Be at 2.43–3.00 Å
Volume 119.7 Å³ per formula unit, formation energy -4 kJ/mol

SrUO4
Space group Pbcm (No. 57), 24 atoms in the conventional cell
Cell: a = 5.481 Å, b = 7.940 Å, c = 8.097 Å
Sr ×4 at 0.4749 0.6997 0.2500; neighbours 10 O at 2.49–3.22 Å
U ×4 at 0.0000 0.5000 0.0000; neighbours 6 O at 1.89–2.20 Å
O ×4 at 0.1398 0.4664 0.7500; neighbours 2 U at 2.18 Å, 2 Sr at 2.49–3.22 Å
O ×4 at 0.1726 0.7500 0.5000; neighbours 2 U at 2.20 Å, 2 Sr at 2.65 Å
O ×8 at 0.3015 0.4189 0.0802; neighbours 1 U at 1.89 Å, 3 Sr at 2.53–3.09 Å
Volume 88.1 Å³ per formula unit, formation energy -2008 kJ/mol

* * *

Crystal structures (±0.03 eV/atom)

### Cu2Sm2O5
Space group Cc (No. 9), 36 atoms in the conventional cell
Cell: a = 16.887 Å, b = 5.199 Å, c = 5.442 Å, β = 107.68 °
Sm ×4 at 0.6360 0.2501 0.3547
Sm ×4 at 0.3634 0.7507 0.6771
Cu ×4 at 0.7498 0.2497 0.0157
Cu ×4 at 0.5004 0.2768 0.7522
O ×4 at 0.2701 0.5494 0.3321
O ×4 at 0.7299 0.5500 0.1991
O ×4 at 0.6098 0.1794 0.9103
O ×4 at 0.3897 0.8200 0.1232
O ×4 at 0.5010 0.3498 0.2997
Volume 113.8 Å³ per formula unit, formation energy -2.346 eV/atom

### CuSmO3
Space group Pnma (No. 62), 20 atoms in the conventional cell
Cell: a = 6.323 Å, b = 7.044 Å, c = 5.245 Å
Sm ×4 at 0.6053 0.7500 0.4750
Cu ×4 at 0.5000 0.5000 0.0000
O ×4 at 0.5376 0.2500 0.1130
O ×8 at 0.6541 0.0484 0.7094
Volume 58.4 Å³ per formula unit, formation energy -2.260 eV/atom

* * *

Lowest-energy products of mixtures of solids, 0 K

SmF3 + HgF2: no products of lower energy found
CsCl + Co: no products of lower energy found
PdS + H2S: no products of lower energy found
TmBr3 + EuBr3: no products of lower energy found
HfSe2 + BeSe: no products of lower energy found
Li3N + EuN: no products of lower energy found
SbI3 + NdI3: no products of lower energy found
ScN + U: no products of lower energy found
Nd2O3 + Ag: no products of lower energy found
OsSe2 + MgSe: no products of lower energy found

* * *

SmF3 + Mo: no products of lower energy found

PbO + 3 MnO = Pb + Mn3O4
Formation energies (kJ/mol): PbO -217; MnO -394; Pb 0; Mn3O4 -1417.
ΔE = 1×(0) + 1×(-1417) − 1×(-217) − 3×(-394) = -18 ± 15 kJ/mol

9 ZrTe2 + 12 Ce = 12 CeTe + 2 Zr2Te + Zr5Te4
Formation energies (kJ/mol): ZrTe2 -297.12; Ce 0.00; CeTe -330.26; Zr2Te -229.38; Zr5Te4 -866.23.
ΔE = 12×(-330.26) + 2×(-229.38) + 1×(-866.23) − 9×(-297.12) − 12×(0.00) ≈ -2614 ± 140 kJ/mol

EuN + 5 Ga = EuGa4 + GaN
Formation energies (kJ/mol): EuN -237; Ga 0; EuGa4 -247; GaN -132.
ΔE = 1×(-247) + 1×(-132) − 1×(-237) − 5×(0) = -142 ± 60 kJ/mol

* * *

SmF3 + NiF2: no products of lower energy found
KCl + Cs → K + CsCl   −0.07 ± 0.06 eV
PbSe + Y2Se3: no products of lower energy found
ZrSe2 + 4 K → Zr + 2 K2Se   −3.12 ± 0.3 eV

* * *

SmF3 + CsF: no products of lower energy found

EuN + YN: no products of lower energy found